Crystal structures (computed, from a machine-learned potential, ±5 kJ/mol per atom)

### Mn3Ga
Space group P-6m2 (No. 187), 4 atoms in the conventional cell
Cell: a = 2.680 Å, c = 8.334 Å
Mn ×1 at 0.3333 0.6667 0.0000
Mn ×2 at 0.0000 0.0000 0.7558
Ga ×1 at 0.3333 0.6667 0.5000
Volume 51.8 Å³ per formula unit, formation energy 4 kJ/mol

---

### Dy3FeB7
Space group Cmcm (No. 63), 44 atoms in the conventional cell
Cell: a = 3.393 Å, b = 15.653 Å, c = 9.256 Å
Dy ×8 at 0.5000 0.1052 0.4392
Dy ×4 at 0.0000 0.2568 0.2500
Fe ×4 at 0.0000 0.4462 0.2500
B ×8 at 0.5000 0.2725 0.4674
B ×8 at 0.5000 0.3700 0.1532
B ×8 at 0.5000 0.4786 0.0981
B ×4 at 0.0000 0.0411 0.2500
Volume 122.9 Å³ per formula unit, formation energy -687 kJ/mol

---

### Pd2Zr4O
Space group Fd-3m (No. 227), 112 atoms in the conventional cell, origin choice 2
Cell: a = 12.402 Å
Zr ×48 at 0.8750 0.1932 0.8750
Zr ×16 at 0.0000 0.7500 0.7500
Pd ×32 at 0.7857 0.9643 0.9643
O ×16 at 0.0000 0.5000 0.0000
Volume 119.2 Å³ per formula unit, formation energy -857 kJ/mol
Same arrangement of atoms: Pd2Zr4N

---

### Er4CoB13
Space group P4/mnc (No. 128), 36 atoms in the conventional cell
Cell: a = 7.245 Å, c = 6.798 Å
Er ×8 at 0.1845 0.6807 0.5000
Co ×2 at 0.0000 0.0000 0.5000
B ×2 at 0.0000 0.0000 0.0000
B ×8 at 0.4100 0.9100 0.2500
B ×16 at 0.0392 0.1707 0.2462
Volume 178.4 Å³ per formula unit, formation energy -964 kJ/mol
Same arrangement of atoms: Dy4CoB13, Tm4CoB13, Y4CoB13, Tb4CoB13

---

### Na3Re2N5
Space group I4_1 (No. 80), 80 atoms in the conventional cell
Cell: a = 12.325 Å, c = 8.531 Å
Na ×8 at 0.7215 0.9011 0.7767
Na ×8 at 0.2011 0.9233 0.4326
Na ×4 at 0.5000 0.0000 0.9361
Na ×4 at 0.0000 0.0000 0.7537
Re ×8 at 0.8915 0.8326 0.4466
Re ×8 at 0.7975 0.0879 0.0150
N ×8 at 0.8644 0.9295 0.5891
N ×8 at 0.0261 0.3720 0.2135
N ×8 at 0.8531 0.6861 0.5183
N ×8 at 0.8831 0.1974 0.0908
N ×8 at 0.7002 0.0448 0.1712
Volume 162.0 Å³ per formula unit, formation energy -48 kJ/mol

---

### LiVP3O9
Space group P-1 (No. 2), 56 atoms in the conventional cell
Cell: a = 9.252 Å, b = 9.350 Å, c = 9.633 Å, α = 109.94 °, β = 103.93 °, γ = 108.49 °
Li ×2 at 0.6531 0.0663 0.4983
Li ×2 at 0.6355 0.8526 0.6639
V ×2 at 0.2522 0.7700 0.7227
V ×2 at 0.9044 0.7051 0.7841
P ×2 at 0.1885 0.0937 0.9199
P ×2 at 0.5136 0.1532 0.8945
P ×2 at 0.9393 0.2140 0.8391
P ×2 at 0.9958 0.3884 0.6474
P ×2 at 0.5714 0.3369 0.7050
P ×2 at 0.3070 0.4272 0.5914
O ×2 at 0.3641 0.1922 0.9233
O ×2 at 0.0524 0.7272 0.9959
O ×2 at 0.0878 0.1642 0.8276
O ×2 at 0.9970 0.3751 0.8056
O ×2 at 0.6009 0.3037 0.8583
O ×2 at 0.3723 0.8228 0.9561
O ×2 at 0.1223 0.9085 0.8110
O ×2 at 0.0287 0.5656 0.6751
O ×2 at 0.1497 0.3569 0.6307
O ×2 at 0.4299 0.3982 0.7125
O ×2 at 0.7825 0.0782 0.7045
O ×2 at 0.8058 0.8572 0.9141
O ×2 at 0.7241 0.4774 0.7380
O ×2 at 0.5029 0.1745 0.5556
O ×2 at 0.3639 0.6104 0.6383
O ×2 at 0.4440 0.9880 0.7469
O ×2 at 0.2705 0.3101 0.4231
O ×2 at 0.1560 0.7508 0.4915
Volume 170.9 Å³ per formula unit, formation energy -3379 kJ/mol

---

### LiSnPO4
Space group P31c (No. 159), 42 atoms in the conventional cell
Cell: a = 7.790 Å, c = 10.114 Å
Li ×6 at 0.2122 0.9801 0.2519
Sn ×6 at 0.0074 0.5747 0.4733
P ×2 at 0.0000 0.0000 0.5019
P ×2 at 0.3333 0.6667 0.1949
P ×2 at 0.3333 0.6667 0.7524
O ×6 at 0.0987 0.8858 0.4454
O ×6 at 0.2221 0.7715 0.1440
O ×6 at 0.2222 0.7707 0.8052
O ×2 at 0.3333 0.6667 0.3462
O ×2 at 0.0000 0.0000 0.1529
O ×2 at 0.3333 0.6667 0.6016
Volume 88.6 Å³ per formula unit, formation energy -1537 kJ/mol

---

### ThN8O18
Space group P2_1/c (No. 14), 54 atoms in the conventional cell
Cell: a = 8.057 Å, b = 6.388 Å, c = 15.136 Å, β = 121.31 °
Th ×2 at 0.5000 0.5000 0.0000
N ×4 at 0.7136 0.2960 0.3000
N ×4 at 0.6448 0.7908 0.1844
N ×4 at 0.2525 0.2282 0.0534
N ×4 at 0.8457 0.2238 0.1155
O ×4 at 0.6928 0.8097 0.1183
O ×4 at 0.6945 0.9102 0.2557
O ×4 at 0.5350 0.6314 0.1715
O ×4 at 0.1617 0.8150 0.1246
O ×4 at 0.1882 0.3905 0.9978
O ×4 at 0.4322 0.2032 0.0909
O ×4 at 0.7249 0.2046 0.0191
O ×4 at 0.9922 0.1220 0.1608
O ×4 at 0.8006 0.3613 0.1609
Volume 332.7 Å³ per formula unit, formation energy -1427 kJ/mol